## Mixtures of solids and their lowest-energy products at 0 K (calculated)

3 SnI2 + 2 Tb → 3 Sn + 2 TbI3   -709 ± 20 kJ/mol
YN + Ce: no products of lower energy found


SnI2 + Ag: no products of lower energy found
B2O3 + TiO2: no products of lower energy found
RuBr3 + HgBr2: no products of lower energy found


SnI2 + Be = Sn + BeI2   -60 ± 8 kJ/mol
ZnBr2 + SnBr2: no products of lower energy found
AuCl3 + CaCl2: no products of lower energy found
MgCl2 + CsCl = CsMgCl3   -39 ± 4 kJ/mol
10 HI + 2 Ta = 5 H2 + 2 TaI5   -589 ± 110 kJ/mol
Lu2O3 + Nd2O3: no products of lower energy found
3 HfO2 + 4 Y = 3 Hf + 2 Y2O3   -481 ± 20 kJ/mol
IrS2 + HgS: no products of lower energy found
TcI4 + 4 Hg = Tc + 2 Hg2I2   -172 ± 17 kJ/mol
Ce2Se3 + Sc = 2 CeSe + ScSe   -98 ± 20 kJ/mol


3 SnI2 + 2 Tm → 3 Sn + 2 TmI3   -166 ± 5 kcal/mol
UCl6 + LiCl: no products of lower energy found
SnSe2 + Li2Se → Li2SnSe3   -4 ± 4 kcal/mol
ZrF4 + Rh: no products of lower energy found
3 FeI2 + 2 Ho → 3 Fe + 2 HoI3   -196 ± 5 kcal/mol
SrSe + Mn: no products of lower energy found
2 PmI3 + 2 Pr → Pm + PmI + Pr2I5   -22 ± 5 kcal/mol
EuBr3 + AuBr3: no products of lower energy found
2 AlBr3 + 3 Ca → 2 Al + 3 CaBr2   -244 ± 5 kcal/mol
SnBr2 + TaBr5: no products of lower energy found


## Relaxed crystal structures (±1.2 kcal/mol per atom)

### SnH5CN2I3
Space group P1 (No. 1), 12 atoms in the conventional cell
Cell: a = 6.252 Å, b = 6.297 Å, c = 6.317 Å, α = 82.70 °, β = 86.26 °, γ = 87.24 °
Sn ×1 at 0.3935 0.5165 0.6537
H ×1 at 0.7606 0.1137 0.3500
H ×1 at 0.6552 0.8370 0.1391
H ×1 at 0.0006 0.2365 0.2671
H ×1 at 0.8301 0.7798 0.9286
H ×1 at 0.0693 0.0330 0.9886
C ×1 at 0.9243 0.0107 0.0913
I ×1 at 0.8727 0.4969 0.6413
I ×1 at 0.3503 0.4947 0.1216
I ×1 at 0.3849 0.9854 0.5944
N ×1 at 0.8919 0.1281 0.2472
N ×1 at 0.7932 0.8678 0.0504
Volume 245.9 Å³ per formula unit, formation energy -93 kcal/mol

### KNa2GaF6
Space group Fm-3m (No. 225), 40 atoms in the conventional cell
Cell: a = 8.562 Å
K ×4 at 0.0000 0.5000 0.0000
Na ×8 at 0.2500 0.7500 0.7500
Ga ×4 at 0.5000 0.5000 0.0000
F ×24 at 0.0000 0.5000 0.7185
Volume 156.9 Å³ per formula unit, formation energy -662 kcal/mol

### CS2
Space group Cmce (No. 64), 12 atoms in the conventional cell
Cell: a = 6.074 Å, b = 5.297 Å, c = 9.389 Å
C ×4 at 0.5000 0.5000 0.0000
S ×8 at 0.0000 0.1977 0.1224
Volume 75.5 Å³ per formula unit, formation energy 20 kcal/mol

### SnMo6S8
Space group P-1 (No. 2), 15 atoms in the conventional cell
Cell: a = 6.130 Å, b = 6.737 Å, c = 7.572 Å, α = 64.99 °, β = 72.92 °, γ = 86.84 °
Sn ×1 at 0.0000 0.0000 0.0000
Mo ×2 at 0.5243 0.2609 0.0380
Mo ×2 at 0.0291 0.0943 0.3196
Mo ×2 at 0.1925 0.4826 0.8695
S ×2 at 0.3317 0.8974 0.2081
S ×2 at 0.6421 0.1617 0.3351
S ×2 at 0.6603 0.5895 0.4206
S ×2 at 0.8215 0.5471 0.7938
Volume 270.0 Å³ per formula unit, formation energy -62 kcal/mol

### C2H10NO4P
Space group P2_1 (No. 4), 72 atoms in the conventional cell
Cell: a = 6.967 Å, b = 9.495 Å, c = 9.139 Å, β = 90.15 °
P ×2 at 0.5128 0.4746 0.4304
P ×2 at 0.9936 0.0208 0.9249
H ×2 at 0.5131 0.3188 0.7475
H ×2 at 0.0137 0.1857 0.2402
H ×2 at 0.3382 0.2807 0.1239
H ×2 at 0.8311 0.2245 0.6153
H ×2 at 0.6059 0.4248 0.8925
H ×2 at 0.1029 0.0778 0.3856
H ×2 at 0.3538 0.3895 0.8803
H ×2 at 0.8517 0.1134 0.3704
H ×2 at 0.5112 0.1493 0.1711
H ×2 at 0.0135 0.3466 0.6670
H ×2 at 0.4342 0.1438 0.9160
H ×2 at 0.9279 0.3588 0.4117
H ×2 at 0.6653 0.1866 0.9441
H ×2 at 0.1601 0.3166 0.4378
H ×2 at 0.5834 0.3269 0.1493
H ×2 at 0.0720 0.1662 0.6381
H ×2 at 0.5237 0.6731 0.5527
H ×2 at 0.0277 0.8270 0.0508
H ×2 at 0.7136 0.0082 0.7359
H ×2 at 0.2350 0.0101 0.7734
C ×2 at 0.4858 0.2460 0.1106
C ×2 at 0.9813 0.2529 0.6032
C ×2 at 0.4973 0.3480 0.8617
C ×2 at 0.9955 0.1551 0.3537
N ×2 at 0.5245 0.2211 0.9537
N ×2 at 0.0205 0.2812 0.4473
O ×2 at 0.4083 0.5540 0.3013
O ×2 at 0.8919 0.9435 0.8045
O ×2 at 0.4888 0.5726 0.5687
O ×2 at 0.0026 0.9287 0.0685
O ×2 at 0.7216 0.4656 0.3880
O ×2 at 0.2117 0.0404 0.8777
O ×2 at 0.4132 0.3384 0.4646
O ×2 at 0.9114 0.1608 0.9684
Volume 151.2 Å³ per formula unit, formation energy -373 kcal/mol

### NaGeSb5O
Space group P1 (No. 1), 16 atoms in the conventional cell
Cell: a = 6.702 Å, b = 7.692 Å, c = 9.694 Å, α = 68.04 °, β = 75.49 °, γ = 72.85 °
Na ×1 at 0.2959 0.1912 0.2321
Na ×1 at 0.7666 0.8854 0.7012
Ge ×1 at 0.9274 0.9798 0.9521
Ge ×1 at 0.9232 0.5723 0.4602
Sb ×1 at 0.7350 0.8848 0.2475
Sb ×1 at 0.2532 0.1161 0.7272
Sb ×1 at 0.3708 0.4321 0.4335
Sb ×1 at 0.6460 0.5292 0.7265
Sb ×1 at 0.4868 0.7272 0.1437
Sb ×1 at 0.5117 0.1718 0.8958
Sb ×1 at 0.7918 0.4124 0.0632
Sb ×1 at 0.1171 0.6250 0.9387
Sb ×1 at 0.8233 0.2690 0.4590
Sb ×1 at 0.3204 0.7411 0.5514
O ×1 at 0.9470 0.2780 0.2445
O ×1 at 0.0836 0.6848 0.7235
Volume 218.6 Å³ per formula unit, formation energy -36 kcal/mol

### SmZn3
Space group Pnma (No. 62), 16 atoms in the conventional cell
Cell: a = 6.665 Å, b = 4.455 Å, c = 10.172 Å
Sm ×4 at 0.7725 0.7500 0.1564
Zn ×4 at 0.0407 0.7500 0.6116
Zn ×4 at 0.4206 0.7500 0.6436
Zn ×4 at 0.7283 0.7500 0.4536
Volume 75.5 Å³ per formula unit, formation energy -33 kcal/mol

### Sr7Mn4O13
Space group P2_1/c (No. 14), 48 atoms in the conventional cell
Cell: a = 6.834 Å, b = 9.762 Å, c = 10.037 Å, β = 94.35 °
Sr ×4 at 0.0061 0.6782 0.9628
Sr ×4 at 0.3369 0.8602 0.1979
Sr ×4 at 0.8351 0.4887 0.6622
Sr ×2 at 0.5000 0.5000 0.0000
Mn ×4 at 0.4260 0.1655 0.0777
Mn ×4 at 0.2298 0.1764 0.2787
O ×4 at 0.8457 0.5278 0.1224
O ×4 at 0.8386 0.5909 0.4161
O ×2 at 0.5000 0.5000 0.5000
O ×4 at 0.6732 0.6721 0.8323
O ×4 at 0.0033 0.7716 0.2005
O ×4 at 0.3394 0.7530 0.9563
O ×4 at 0.4960 0.1068 0.2732
Volume 333.9 Å³ per formula unit, formation energy -1515 kcal/mol


## Median bond lengths in relaxed crystals

bond,neighbours,"average length, median (Å)","average length, middle 80% (Å)",crystals,example
Sn(II)–I,6,3.13,3.06–3.18,6,RbSnI3


## Mixtures of solids and their lowest-energy products at 0 K

SnI2 + SbI3: no products of lower energy found
LuI3 + DyI3: no products of lower energy found
3 CCl4 + 4 Ru ⟶ 3 C + 4 RuCl3   -144 ± 9 kcal/mol
2 PmI3 + 3 Ca ⟶ 2 Pm + 3 CaI2   -98 ± 5 kcal/mol


SnI4 + BaI2: no products of lower energy found

Er2O3 + MnO: no products of lower energy found

5 KF + Tm -> 3 K + K2TmF5
Formation energies (eV): KF −5.8877; Tm 0.0000; K 0.0000; K2TmF5 −30.0049.
ΔE = 3×(0.0000) + 1×(−30.0049) − 5×(−5.8877) − 1×(0.0000) ≈ −0.57 ± 0.2 eV

Rb2Te + Os: no products of lower energy found

Yb2O3 + Rh2O3: no products of lower energy found

SbBr3 + SrBr2: no products of lower energy found


## Relaxed crystal structure (±0.03 eV/atom)

SnCNI3
Space group R3m (No. 160), 18 atoms in the conventional cell
Cell: a = 8.399 Å, c = 10.230 Å
Sn ×3 at 0.0000 0.0000 0.7968; neighbours 1 N at 2.05 Å, 3 I at 2.64 Å
C ×3 at 0.0000 0.0000 0.4818; neighbours 1 N at 1.18 Å
I ×9 at 0.9872 0.4936 0.5415; neighbours 1 Sn at 2.64 Å
N ×3 at 0.0000 0.0000 0.5968; neighbours 1 C at 1.18 Å, 1 Sn at 2.05 Å
Volume 208.2 Å³ per formula unit, formation energy 0.070 eV/atom


## Mixtures of solids and their lowest-energy products at 0 K

3 SnI4 + 4 Sm → Sn + 4 SmI2 + 2 SnI2   -18.88 ± 0.4 eV
PrF3 + BaF2: no products of lower energy found
BeSe + 2 Na → Be + Na2Se   -1.70 ± 0.15 eV
CuCl2 + Ag → AgCl + CuCl   -0.47 ± 0.08 eV
V2O5 + MnO2: no products of lower energy found
Ag2Te + PtTe2: no products of lower energy found
2 Bi2Se3 + 3 Hf → 4 Bi + 3 HfSe2   -10.76 ± 0.5 eV
3 Rb2O + 2 Bi → Rb3Bi + Rb3BiO3   -2.15 ± 0.2 eV
TcBr4 + 2 Zn → Tc + 2 ZnBr2   -4.48 ± 0.14 eV
As2O3 + 2 Sc → 2 As + Sc2O3   -13.03 ± 0.14 eV